# RbSi polymorphs (computed, from a machine-learned potential, ±1.3 kJ/mol)

a) P-43n, 67.3 Å³ per formula unit, energy above the lowest 0.0 kJ/mol; a = 12.912 Å
   Rb (0.064, 0.336, 0.142): 6 Si at 3.42–3.71 Å, 9 Rb at 3.71–4.73 Å
   Rb (0.832, 0.832, 0.832): 6 Si at 3.54–3.72 Å, 9 Rb at 3.71–4.73 Å
   Si (0.561, 0.928, 0.815): 3 Si at 2.41–2.44 Å, 6 Rb at 3.42–3.72 Å
   Si (0.066, 0.066, 0.066): 3 Si at 2.42 Å, 6 Rb at 3.54–3.61 Å
b) I4_1/acd, 64.6 Å³ per formula unit, energy above the lowest 2.4 kJ/mol; a = 10.827 Å, c = 17.628 Å; origin choice 2
   Rb (0.250, 0.895, 0.000): 8 Si at 3.58–3.74 Å, 10 Rb at 3.65–5.41 Å
   Rb (0.620, 0.870, 0.125): 6 Si at 3.58–3.75 Å, 9 Rb at 3.65–5.23 Å
   Si (0.905, 0.310, 0.327): 3 Si at 2.42–2.44 Å, 7 Rb at 3.58–3.75 Å

# RbMg14Si polymorphs (±2 kcal/mol)

a) P-6m2, 383.0 Å³ per formula unit, relative energy 9.7 kcal/mol
   Rb: 12 Mg at 3.23–3.46 Å
   Mg: 10 to 12 Mg at 3.04–3.45 Å, 0 to 2 Rb at 3.23–3.46 Å, 0 to 1 Si at 3.01 Å
   Si: 6 Mg at 3.01 Å

b) Cm, 394.7 Å³ per formula unit, relative energy 0.0 kcal/mol
   Rb: 12 Mg at 3.30–4.18 Å, 2 Si at 3.36 Å
   Mg: 7 to 12 Mg at 3.01–3.48 Å, 0 to 1 Si at 2.70–2.80 Å, 0 to 2 Rb at 3.30–4.18 Å
   Si: 5 Mg at 2.70–2.80 Å, 2 Rb at 3.36 Å

# RbMg6SiO8 polymorphs (±10 kJ/mol)

a) Pm, 205.9 Å³ per formula unit, energy above the lowest 16.4 kJ/mol; a = 5.308 Å, b = 6.984 Å, c = 5.555 Å, β = 90.4 °
   Rb: 8 O at 2.56–3.74 Å
   Mg: 4 O at 1.94–2.25 Å
   Si: 4 O at 1.63–1.69 Å
   O: 0 to 1 Si at 1.63–1.69 Å, 2 to 4 Mg at 1.94–2.25 Å, 0 to 2 Rb at 2.56–3.74 Å
b) P1, 195.8 Å³ per formula unit, energy above the lowest 0.0 kJ/mol; a = 4.161 Å, b = 4.161 Å, c = 11.358 Å, α = 93.1 °, β = 94.6 °, γ = 90.2 °
   Rb: 6 O at 2.61–3.67 Å
   Mg: 5 to 6 O at 1.95–2.39 Å
   Si: 3 O at 1.61–1.81 Å
   O: 0 to 1 Si at 1.61–1.81 Å, 1 to 6 Mg at 1.95–2.39 Å, 0 to 2 Rb at 2.61–3.67 Å

# Crystal structure (±3 kJ/mol per atom)

RbNaMg5Si12O30
Space group P-62c (No. 190), 98 atoms in the conventional cell
Cell: a = 10.110 Å, c = 14.355 Å
Rb ×2 at 0.0000 0.0000 0.0000; neighbours 12 O at 3.02–3.15 Å
Na ×2 at 0.3333 0.6667 0.7500; neighbours 9 O at 2.36–3.00 Å
Mg ×4 at 0.3333 0.6667 0.0031; neighbours 6 O at 2.05–2.10 Å
Mg ×6 at 0.4983 0.4983 0.0000; neighbours 4 O at 1.93–1.95 Å
Si ×12 at 0.7588 0.6445 0.8586; neighbours 4 O at 1.58–1.64 Å
Si ×12 at 0.2369 0.3535 0.6409; neighbours 4 O at 1.58–1.63 Å
O ×6 at 0.7223 0.6030 0.7500; neighbours 2 Si at 1.61 Å
O ×6 at 0.2585 0.4054 0.7500; neighbours 2 Si at 1.63 Å, 1 Na at 2.36 Å
O ×12 at 0.6585 0.5040 0.9242; neighbours 1 Si at 1.58 Å, 2 Mg at 1.93–2.05 Å
O ×12 at 0.3421 0.4994 0.5796; neighbours 1 Si at 1.58 Å, 2 Mg at 1.95–2.10 Å, 1 Na at 3.00 Å
O ×12 at 0.9409 0.7179 0.8767; neighbours 2 Si at 1.62 Å, 1 Rb at 3.15 Å
O ×12 at 0.0570 0.2733 0.6155; neighbours 2 Si at 1.62–1.64 Å, 1 Rb at 3.02 Å
Volume 635.4 Å³ per formula unit, formation energy −14942 kJ/mol

# RbSnCl3 polymorphs (±7 meV/atom)

A) R3c, 158.5 Å³ per formula unit, energy above the lowest 0 meV/atom; a = 8.127 Å, c = 16.632 Å
   Rb (0.667, 0.333, 0.591): 9 Cl at 3.28–4.07 Å
   Sn (0.667, 0.333, 0.343): 6 Cl at 2.55–3.17 Å
   Cl (0.270, 0.035, 0.920): 2 Sn at 2.55–3.17 Å, 3 Rb at 3.28–4.07 Å
B) Cm, 159.4 Å³ per formula unit, energy above the lowest 23 meV/atom; a = 8.649 Å, b = 7.324 Å, c = 5.543 Å, β = 114.8 °
   Rb (0.018, 0.000, 0.961): 9 Cl at 3.35–3.79 Å
   Sn (0.483, 0.000, 0.486): 6 Cl at 2.50–3.28 Å
   Cl (0.585, 0.000, 0.980): 2 Sn at 2.50–3.28 Å, 3 Rb at 3.70–3.79 Å
   Cl (0.692, 0.261, 0.566): 2 Sn at 2.54–3.25 Å, 3 Rb at 3.35–3.59 Å
C) R3c, 158.2 Å³ per formula unit, energy above the lowest 0 meV/atom; a = 8.131 Å, c = 16.580 Å
   Rb (0.000, 0.000, 0.258): 9 Cl at 3.28–4.06 Å
   Sn (0.000, 0.000, 0.010): 6 Cl at 2.55–3.17 Å
   Cl (0.299, 0.902, 0.587): 2 Sn at 2.55–3.17 Å, 3 Rb at 3.28–4.06 Å

# Crystal structure (±3 kJ/mol per atom)

### RbCuSnS3
Space group C2/c (No. 15), 96 atoms in the conventional cell
Cell: a = 10.958 Å, b = 10.958 Å, c = 20.134 Å, β = 97.83 °
Rb ×8 at 0.3349 0.9371 0.0882; neighbours 8 S at 3.28–3.94 Å
Rb ×8 at 0.4159 0.3122 0.9119; neighbours 8 S at 3.28–3.94 Å
Cu ×4 at 0.5000 0.0643 0.2500; neighbours 4 S at 2.33 Å
Cu ×8 at 0.2481 0.8124 0.2500; neighbours 4 S at 2.33 Å
Cu ×4 at 0.5000 0.5605 0.2500; neighbours 4 S at 2.33 Å
Sn ×8 at 0.4696 0.3125 0.1287; neighbours 4 S at 2.34–2.48 Å
Sn ×8 at 0.7198 0.0624 0.1294; neighbours 4 S at 2.35–2.48 Å
S ×8 at 0.3667 0.6951 0.1859; neighbours 2 Cu at 2.34 Å, 1 Sn at 2.35 Å, 2 Rb at 3.29 Å
S ×8 at 0.6013 0.9297 0.1859; neighbours 2 Cu at 2.34 Å, 1 Sn at 2.35 Å, 2 Rb at 3.29 Å
S ×8 at 0.1166 0.9455 0.1846; neighbours 2 Cu at 2.33 Å, 1 Sn at 2.34 Å, 2 Rb at 3.28 Å
S ×8 at 0.3506 0.1794 0.1846; neighbours 2 Cu at 2.33 Å, 1 Sn at 2.34 Å, 2 Rb at 3.28 Å
S ×8 at 0.5756 0.1870 0.0513; neighbours 2 Sn at 2.48 Å, 4 Rb at 3.38–3.94 Å
S ×8 at 0.8248 0.9378 0.0512; neighbours 2 Sn at 2.48 Å, 4 Rb at 3.39–3.94 Å
Volume 149.7 Å³ per formula unit, formation energy -470 kJ/mol

# Rb2SnO3 polymorphs (±0.9 kcal/mol)

a) Cmc2_1, 111.9 Å³ per formula unit, energy above the lowest 0.0 kcal/mol
   Rb: 7 O at 2.78–3.38 Å
   Sn: 5 O at 1.93–2.06 Å
   O: 2 Sn at 2.06 Å, 4 Rb at 2.86–3.04 Å
   O: 1 Sn at 1.93 Å, 6 Rb at 2.78–3.38 Å

b) Cmce, 122.7 Å³ per formula unit, energy above the lowest 9.5 kcal/mol
   Rb: 7 O at 2.81–3.69 Å
   Rb: 7 O at 2.81–3.15 Å
   Sn: 4 O at 1.92–1.99 Å
   O: 2 Sn at 1.99 Å, 4 Rb at 2.94–3.69 Å
   O: 1 Sn at 1.92 Å, 5 Rb at 2.81–3.04 Å
   O: 1 Sn at 1.92 Å, 5 Rb at 2.81–3.15 Å

# RbMg14Sn polymorphs (±7 meV/atom)

A) Amm2, 394.1 Å³ per formula unit, energy above the lowest 0 meV/atom
   Rb: 12 Mg at 3.22–4.11 Å, 2 Sn at 3.41 Å
   Mg: 7 to 12 Mg at 3.02–3.47 Å, 0 to 2 Sn at 3.21–3.31 Å, 0 to 2 Rb at 3.22–4.11 Å
   Sn: 10 Mg at 3.21–3.31 Å, 2 Rb at 3.41 Å

B) P-6m2, 396.2 Å³ per formula unit, energy above the lowest 18 meV/atom
   Rb: 12 Mg at 3.28–3.45 Å
   Mg: 10 to 12 Mg at 3.12–3.39 Å, 0 to 2 Sn at 3.15–3.28 Å, 0 to 2 Rb at 3.28–3.45 Å
   Sn: 12 Mg at 3.15–3.28 Å

# Rb2SnF6 polymorphs (±1.4 kcal/mol)

A) Fm-3m, 161.4 Å³ per formula unit, relative energy 8.1 kcal/mol
   Rb: 12 F at 3.06 Å
   Sn: 6 F at 1.95 Å
   F: 1 Sn at 1.95 Å, 4 Rb at 3.06 Å
B) P-3m1, 147.3 Å³ per formula unit, relative energy 0.0 kcal/mol
   Rb: 12 F at 2.88–3.10 Å
   Sn: 6 F at 1.96 Å
   F: 1 Sn at 1.96 Å, 4 Rb at 2.88–3.10 Å

# Crystal structures (±5 kJ/mol per atom)

RbSr3
Space group I4/mmm (No. 139), 8 atoms in the conventional cell
Cell: a = 6.193 Å, c = 12.473 Å
Rb ×2 at 0.5000 0.5000 0.5000; neighbours 12 Sr at 4.38–4.39 Å
Sr ×4 at 0.5000 0.0000 0.7500; neighbours 8 Sr at 4.38–4.39 Å, 4 Rb at 4.39 Å
Sr ×2 at 0.5000 0.5000 0.0000; neighbours 4 Rb at 4.38 Å, 8 Sr at 4.39 Å
Volume 239.2 Å³ per formula unit, formation energy 47 kJ/mol
Same arrangement of atoms: Nd3Ho, Ni3Au, AgTl3, Co3Te

Mg149Nd
Space group P-6m2 (No. 187), 150 atoms in the conventional cell
Cell: a = 15.921 Å, c = 15.576 Å
Nd ×1 at 0.6667 0.3333 0.0000; neighbours 12 Mg at 3.25 Å
Mg ×3 at 0.2666 0.5333 0.0000; neighbours 12 Mg at 3.16–3.19 Å
Mg ×3 at 0.0684 0.5342 0.0000; neighbours 12 Mg at 3.16–3.21 Å
Mg ×6 at 0.6703 0.5397 0.0000; neighbours 11 Mg at 3.12–3.34 Å, 1 Nd at 3.26 Å
Mg ×6 at 0.0671 0.7340 0.0000; neighbours 12 Mg at 3.12–3.19 Å
Mg ×3 at 0.8685 0.7370 0.0000; neighbours 12 Mg at 3.14–3.20 Å
Mg ×3 at 0.0664 0.9336 0.0000; neighbours 12 Mg at 3.14–3.19 Å
Mg ×6 at 0.9296 0.4648 0.1643; neighbours 12 Mg at 3.14–3.24 Å
Mg ×2 at 0.3333 0.6667 0.1663; neighbours 12 Mg at 3.18–3.20 Å
Mg ×12 at 0.1323 0.4661 0.1665; neighbours 12 Mg at 3.17–3.22 Å
Mg ×6 at 0.1334 0.8666 0.1673; neighbours 12 Mg at 3.15–3.19 Å
Mg ×6 at 0.9339 0.8677 0.1676; neighbours 12 Mg at 3.16–3.19 Å
Mg ×12 at 0.7344 0.6694 0.1678; neighbours 12 Mg at 3.15–3.22 Å
Mg ×6 at 0.7350 0.4700 0.1700; neighbours 11 Mg at 3.14–3.26 Å, 1 Nd at 3.25 Å
Mg ×6 at 0.4668 0.5332 0.3330; neighbours 12 Mg at 3.17–3.24 Å
Mg ×6 at 0.2667 0.5335 0.3329; neighbours 12 Mg at 3.18 Å
Mg ×12 at 0.8674 0.3335 0.3337; neighbours 12 Mg at 3.14–3.20 Å
Mg ×12 at 0.2664 0.3335 0.3339; neighbours 12 Mg at 3.16–3.19 Å
Mg ×6 at 0.0667 0.9333 0.3339; neighbours 12 Mg at 3.17 Å
Mg ×6 at 0.8668 0.7336 0.3341; neighbours 12 Mg at 3.17–3.19 Å
Mg ×2 at 0.6667 0.3333 0.3345; neighbours 12 Mg at 3.17–3.19 Å
Mg ×3 at 0.5333 0.4667 0.5000; neighbours 12 Mg at 3.18 Å
Mg ×3 at 0.7335 0.4669 0.5000; neighbours 12 Mg at 3.17–3.19 Å
Mg ×6 at 0.1338 0.4673 0.5000; neighbours 12 Mg at 3.17–3.19 Å
Mg ×1 at 0.3333 0.6667 0.5000; neighbours 12 Mg at 3.18 Å
Mg ×6 at 0.9336 0.6668 0.5000; neighbours 12 Mg at 3.17–3.19 Å
Mg ×3 at 0.1335 0.8665 0.5000; neighbours 12 Mg at 3.17–3.19 Å
Mg ×3 at 0.9334 0.8668 0.5000; neighbours 12 Mg at 3.17–3.19 Å
Volume 3419.1 Å³ per formula unit, formation energy 4 kJ/mol
Same arrangement of atoms: Mg149Nb, Mg149Dy, Mg149Zn, Mg149Hf

WO2
Space group R3m (No. 160), 36 atoms in the conventional cell
Cell: a = 5.681 Å, c = 16.964 Å
W ×3 at 0.3333 0.6667 0.4131; neighbours 4 O at 1.90–1.91 Å
W ×9 at 0.8439 0.6878 0.5460; neighbours 6 O at 1.94–2.14 Å, 2 W at 2.66 Å
O ×9 at 0.6710 0.8355 0.4673; neighbours 3 W at 1.90–2.07 Å
O ×3 at 0.0000 0.0000 0.6336; neighbours 4 W at 1.91–2.14 Å
O ×3 at 0.6667 0.3333 0.4811; neighbours 3 W at 2.06 Å
O ×9 at 0.5042 0.0084 0.6032; neighbours 2 W at 1.94 Å
Volume 39.5 Å³ per formula unit, formation energy -478 kJ/mol

Pr2Hf3Mo9O36
Space group R-3c (No. 167), 300 atoms in the conventional cell
Cell: a = 9.769 Å, c = 58.386 Å
Pr ×12 at 0.6667 0.3333 0.1374; neighbours 9 O at 2.44–2.51 Å
Hf ×6 at 0.3333 0.6667 0.1667; neighbours 6 O at 2.07 Å
Hf ×12 at 0.0000 0.0000 0.0952; neighbours 6 O at 2.05–2.09 Å
Mo ×36 at 0.7029 0.9407 0.1417; neighbours 4 O at 1.73–1.80 Å
Mo ×18 at 0.0000 0.7191 0.2500; neighbours 4 O at 1.72–1.81 Å
O ×36 at 0.6326 0.0687 0.1368; neighbours 1 Mo at 1.73 Å, 1 Pr at 2.44 Å
O ×36 at 0.8316 0.0108 0.1647; neighbours 1 Mo at 1.73 Å, 1 Pr at 2.49 Å
O ×36 at 0.8072 0.9334 0.1169; neighbours 1 Mo at 1.79 Å, 1 Hf at 2.09 Å
O ×36 at 0.5376 0.7465 0.1475; neighbours 1 Mo at 1.80 Å, 1 Hf at 2.07 Å
O ×36 at 0.8255 0.5305 0.2560; neighbours 1 Mo at 1.81 Å, 1 Hf at 2.05 Å
O ×36 at 0.9652 0.8052 0.2266; neighbours 1 Mo at 1.72 Å, 1 Pr at 2.51 Å
Volume 804.3 Å³ per formula unit, formation energy -12146 kJ/mol
Same arrangement of atoms: Nd2Zr3Mo9O36

Nb5Sb4
Space group I4/m (No. 87), 18 atoms in the conventional cell
Cell: a = 10.265 Å, c = 3.561 Å
Nb ×2 at 0.5000 0.5000 0.5000; neighbours 10 Nb at 2.94–3.56 Å, 4 Sb at 3.06 Å
Nb ×8 at 0.3713 0.6887 0.0000; neighbours 5 Sb at 2.78–2.83 Å, 8 Nb at 2.94–3.56 Å
Sb ×8 at 0.2939 0.9481 0.0000; neighbours 6 Nb at 2.78–3.06 Å
Volume 187.6 Å³ per formula unit, formation energy -352 kJ/mol
Same arrangement of atoms: Ta5Sb4, Ti5Te4, V5Sb4, Mo5As4

LiAlVO4
Space group P-1 (No. 2), 14 atoms in the conventional cell
Cell: a = 5.677 Å, b = 5.696 Å, c = 5.703 Å, α = 90.32 °, β = 119.50 °, γ = 119.35 °
Li ×2 at 0.7527 0.6248 0.8862; neighbours 4 O at 1.92–1.97 Å
Al ×1 at 0.5000 0.0000 0.5000; neighbours 6 O at 1.88–1.94 Å
Al ×1 at 0.0000 0.0000 0.5000; neighbours 6 O at 1.88–1.93 Å
V ×1 at 0.0000 0.5000 0.5000; neighbours 6 O at 1.89–1.96 Å
V ×1 at 0.5000 0.0000 0.0000; neighbours 6 O at 1.87–1.98 Å
O ×2 at 0.9607 0.2223 0.7036; neighbours 2 Al at 1.88 Å, 1 Li at 1.93 Å, 1 V at 1.96 Å
O ×2 at 0.4703 0.2055 0.7454; neighbours 1 V at 1.87 Å, 2 Al at 1.92–1.94 Å, 1 Li at 1.97 Å
O ×2 at 0.0157 0.7534 0.7305; neighbours 2 V at 1.89–1.98 Å, 1 Al at 1.93 Å, 1 Li at 1.95 Å
O ×2 at 0.4778 0.7621 0.7316; neighbours 1 Al at 1.90 Å, 1 Li at 1.92 Å, 2 V at 1.95 Å
Volume 66.1 Å³ per formula unit, formation energy -1896 kJ/mol